## Crystal structure (calculated, machine-learned potential, ±5 kJ/mol per atom)

### Sr4SnN4
Space group P2_1/c (No. 14), 36 atoms in the conventional cell
Cell: a = 3.867 Å, b = 16.482 Å, c = 12.645 Å, β = 93.25 °
Sr ×4; neighbours 3 N at 2.42–2.65 Å
Sr ×4; neighbours 6 N at 2.44–3.42 Å
Sr ×4; neighbours 4 N at 2.40–2.67 Å
Sr ×4; neighbours 6 N at 2.61–2.74 Å
Sn ×4
N ×4; neighbours 1 N at 1.25 Å, 5 Sr at 2.40–3.42 Å
N ×4; neighbours 1 N at 1.31 Å, 5 Sr at 2.44–2.76 Å
N ×4; neighbours 1 N at 1.25 Å, 4 Sr at 2.42–2.74 Å
N ×4; neighbours 1 N at 1.31 Å, 5 Sr at 2.40–2.77 Å
Volume 201.2 Å³ per formula unit, formation energy -423 kJ/mol

## Crystal structure (±0.05 eV per atom)

### Zn7SnN6
Space group Pbcn (No. 60), 56 atoms in the conventional cell
Cell: a = 10.711 Å, b = 5.909 Å, c = 12.359 Å
Zn ×8; neighbours 2 N at 1.83 Å
Zn ×8; neighbours 3 N at 1.95–1.98 Å
Zn ×8; neighbours 3 N at 1.96–2.00 Å
Zn ×4; neighbours 4 N at 2.10–2.14 Å
Sn ×4; neighbours 4 N at 2.06 Å
N ×8; neighbours 3 Zn at 1.96–2.10 Å, 1 Sn at 2.06 Å
N ×8; neighbours 4 Zn at 1.83–2.00 Å
N ×8; neighbours 3 Zn at 1.85–2.14 Å, 1 Sn at 2.07 Å
Volume 195.6 Å³ per formula unit, formation energy 1.46 eV per formula unit